# Isostructural Mg6MnJO8, J = V, Cr, Fe, Co, Ni and Cu, P4/mmm (No. 123) (computed, machine-learned potential, ±0.7 kcal/mol per atom)

Mg6MnVO8: a 4.240 Å; c 8.498 Å; volume per formula unit 152.8 Å³; formation energy from the elements −1046 kcal/mol. Mg6MnCrO8: a 4.269 Å; c 8.417 Å; volume per formula unit 153.4 Å³; formation energy from the elements −1024 kcal/mol. Mg6MnFeO8: a 4.248 Å; c 8.451 Å; volume per formula unit 152.5 Å³; formation energy from the elements −1016 kcal/mol. Mg6MnCoO8: a 4.231 Å; c 8.455 Å; volume per formula unit 151.4 Å³; formation energy from the elements −1011 kcal/mol. Mg6MnNiO8: a 4.218 Å; c 8.432 Å; volume per formula unit 150.0 Å³; formation energy from the elements −1014 kcal/mol. Mg6MnCuO8: a 4.231 Å; c 8.399 Å; volume per formula unit 150.4 Å³; formation energy from the elements −986 kcal/mol.

# Relaxed crystal structures (±3 kJ/mol per atom)

### MgMn2Sb4O12
Space group P1 (No. 1), 19 atoms in the conventional cell
Cell: a = 6.026 Å, b = 6.135 Å, c = 7.135 Å, α = 74.60 °, β = 73.93 °, γ = 85.29 °
Mg ×1 at 0.4864 0.9964 0.0224; neighbours 6 O at 2.03–2.17 Å
Mn ×1 at 0.2444 0.4171 0.1655; neighbours 5 O at 2.04–2.29 Å
Mn ×1 at 0.9334 0.0546 0.4914; neighbours 5 O at 2.05–2.21 Å
Sb ×1 at 0.9980 0.9903 0.0041; neighbours 6 O at 1.94–2.04 Å
Sb ×1 at 0.6594 0.6573 0.3457; neighbours 6 O at 1.96–2.04 Å
Sb ×1 at 0.3422 0.3122 0.6536; neighbours 6 O at 1.90–2.07 Å
Sb ×1 at 0.7531 0.5698 0.8351; neighbours 4 O at 2.02–2.44 Å
O ×1 at 0.4839 0.3473 0.8769; neighbours 2 Sb at 2.07–2.11 Å, 1 Mg at 2.13 Å, 1 Mn at 2.29 Å
O ×1 at 0.6901 0.9918 0.2071; neighbours 2 Sb at 2.01 Å, 1 Mg at 2.03 Å
O ×1 at 0.9715 0.6554 0.1412; neighbours 2 Sb at 2.03 Å, 1 Mn at 2.12 Å
O ×1 at 0.1491 0.0641 0.1858; neighbours 1 Sb at 1.94 Å, 1 Mg at 2.11 Å, 2 Mn at 2.20–2.24 Å
O ×1 at 0.1995 0.2593 0.4638; neighbours 1 Sb at 1.90 Å, 2 Mn at 2.04 Å
O ×1 at 0.6654 0.3219 0.4707; neighbours 2 Sb at 2.02 Å, 1 Mn at 2.21 Å
O ×1 at 0.3624 0.6403 0.5499; neighbours 2 Sb at 1.95 Å
O ×1 at 0.8228 0.9610 0.8209; neighbours 2 Sb at 1.94–2.44 Å, 1 Mg at 2.17 Å, 1 Mn at 2.19 Å
O ×1 at 0.8134 0.7186 0.5368; neighbours 2 Sb at 1.97–2.02 Å, 1 Mn at 2.15 Å
O ×1 at 0.3153 0.9860 0.8159; neighbours 2 Sb at 2.01 Å, 1 Mg at 2.03 Å
O ×1 at 0.0312 0.3239 0.8518; neighbours 3 Sb at 2.02–2.17 Å
O ×1 at 0.4953 0.6494 0.1449; neighbours 1 Sb at 1.97 Å, 1 Mg at 2.08 Å, 1 Mn at 2.11 Å
Volume 244.3 Å³ per formula unit, formation energy -3302 kJ/mol

### Mg2MnSbO6
Space group P2_1/m (No. 11), 20 atoms in the conventional cell
Cell: a = 5.210 Å, b = 7.402 Å, c = 5.316 Å, β = 94.39 °
Mg ×2 at 0.0259 0.2500 0.5693; neighbours 6 O at 2.09–2.39 Å
Mg ×2 at 0.5303 0.2500 0.0290; neighbours 4 O at 2.00–2.12 Å
Mn ×2 at 0.0000 0.5000 0.0000; neighbours 6 O at 1.92–2.20 Å
Sb ×2 at 0.5000 0.5000 0.5000; neighbours 6 O at 1.93–2.03 Å
O ×2 at 0.3665 0.7500 0.5773; neighbours 2 Sb at 2.03 Å, 2 Mg at 2.12 Å
O ×2 at 0.8919 0.2500 0.9293; neighbours 2 Mn at 1.96 Å, 2 Mg at 2.00–2.09 Å
O ×4 at 0.8293 0.5636 0.6802; neighbours 1 Mn at 1.92 Å, 1 Sb at 1.96 Å, 1 Mg at 2.09 Å
O ×4 at 0.6577 0.9302 0.1980; neighbours 1 Sb at 1.93 Å, 2 Mg at 2.00–2.39 Å, 1 Mn at 2.20 Å
Volume 102.2 Å³ per formula unit, formation energy -2228 kJ/mol

### MgMnSbO4
Space group P2/m (No. 10), 7 atoms in the conventional cell
Cell: a = 5.346 Å, b = 3.231 Å, c = 5.526 Å, β = 111.43 °
Mg ×1 at 0.0000 0.5000 0.5000; neighbours 6 O at 2.18–2.20 Å
Mn ×1 at 0.5000 0.5000 0.0000; neighbours 6 O at 2.26–2.33 Å
Sb ×1 at 0.5000 0.0000 0.5000; neighbours 6 O at 2.10 Å
O ×2 at 0.7401 0.0000 0.2725; neighbours 1 Sb at 2.10 Å, 2 Mg at 2.20 Å, 2 Mn at 2.26 Å
O ×2 at 0.7276 0.5000 0.7119; neighbours 2 Sb at 2.10 Å, 1 Mg at 2.18 Å, 1 Mn at 2.33 Å
Volume 88.8 Å³ per formula unit, formation energy -1258 kJ/mol

### Sr2MgMnSbO6
Space group P1 (No. 1), 11 atoms in the conventional cell
Cell: a = 5.608 Å, b = 5.725 Å, c = 6.176 Å, α = 67.07 °, β = 87.93 °, γ = 60.75 °
Sr ×1 at 0.5989 0.7671 0.7834; neighbours 9 O at 2.42–3.30 Å
Sr ×1 at 0.3541 0.2590 0.1259; neighbours 7 O at 2.44–3.10 Å
Mg ×1 at 0.1414 0.5947 0.5585; neighbours 5 O at 1.98–2.25 Å
Mn ×1 at 0.7156 0.4467 0.4031; neighbours 4 O at 2.00–2.09 Å
Sb ×1 at 0.9673 0.0167 0.9758; neighbours 5 O at 1.95–2.17 Å
O ×1 at 0.0729 0.7700 0.7906; neighbours 1 Mg at 1.98 Å, 1 Sb at 2.01 Å, 3 Sr at 2.52–2.94 Å
O ×1 at 0.8805 0.3036 0.1527; neighbours 1 Mn at 2.02 Å, 1 Sb at 2.17 Å, 3 Sr at 2.49–3.10 Å
O ×1 at 0.2970 0.6572 0.2511; neighbours 1 Mg at 2.04 Å, 1 Sb at 2.08 Å, 1 Mn at 2.09 Å, 2 Sr at 2.56–3.30 Å
O ×1 at 0.5933 0.3377 0.7308; neighbours 1 Mn at 2.07 Å, 1 Sb at 2.09 Å, 1 Mg at 2.25 Å, 3 Sr at 2.62–3.14 Å
O ×1 at 0.7416 0.7815 0.4067; neighbours 1 Mn at 2.00 Å, 1 Mg at 2.02 Å, 2 Sr at 2.42–2.44 Å
O ×1 at 0.1731 0.1967 0.7946; neighbours 1 Sb at 1.95 Å, 1 Mg at 2.09 Å, 3 Sr at 2.48–3.26 Å
Volume 156.4 Å³ per formula unit, formation energy -2529 kJ/mol

### MgSc2Mn4O10
Space group Cm (No. 8), 34 atoms in the conventional cell
Cell: a = 9.986 Å, b = 3.897 Å, c = 10.424 Å, β = 95.03 °
Mg ×2 at 0.9541 0.5000 0.6051; neighbours 5 O at 1.95–2.07 Å
Sc ×2 at 0.7966 0.0000 0.7495; neighbours 6 O at 2.01–2.23 Å
Sc ×2 at 0.6971 0.5000 0.2483; neighbours 6 O at 2.02–2.26 Å
Mn ×2 at 0.8724 0.0000 0.4153; neighbours 5 O at 1.86–2.00 Å
Mn ×2 at 0.8602 0.0000 0.0370; neighbours 6 O at 1.86–2.53 Å
Mn ×2 at 0.6306 0.5000 0.9625; neighbours 5 O at 1.85–2.12 Å
Mn ×2 at 0.6585 0.5000 0.5461; neighbours 6 O at 1.84–2.29 Å
O ×2 at 0.9607 0.0000 0.8761; neighbours 2 Mn at 1.85–2.03 Å, 1 Sc at 2.01 Å
O ×2 at 0.9402 0.0000 0.5975; neighbours 2 Mg at 1.95 Å, 2 Mn at 1.96–2.29 Å, 1 Sc at 2.23 Å
O ×2 at 0.6476 0.0000 0.5846; neighbours 1 Mg at 1.96 Å, 2 Mn at 1.99 Å, 1 Sc at 2.17 Å
O ×2 at 0.6964 0.0000 0.9178; neighbours 3 Mn at 1.96–2.12 Å, 1 Sc at 2.09 Å
O ×2 at 0.7830 0.5000 0.7014; neighbours 1 Mn at 1.95 Å, 2 Sc at 2.01 Å, 1 Mg at 2.06 Å
O ×2 at 0.5661 0.5000 0.3859; neighbours 2 Mn at 1.84–1.98 Å, 1 Sc at 2.02 Å
O ×2 at 0.8335 0.5000 0.4333; neighbours 3 Mn at 2.00–2.19 Å, 1 Mg at 2.07 Å, 1 Sc at 2.26 Å
O ×2 at 0.7713 0.0000 0.2566; neighbours 2 Mn at 1.86–2.53 Å, 2 Sc at 2.08 Å
O ×2 at 0.5349 0.5000 0.1156; neighbours 2 Mn at 1.86–1.93 Å, 1 Sc at 2.03 Å
O ×2 at 0.7966 0.5000 0.0673; neighbours 3 Mn at 1.90–2.08 Å, 1 Sc at 2.21 Å
Volume 202.0 Å³ per formula unit, formation energy -4306 kJ/mol

### MgMn2Se4O12
Space group P1 (No. 1), 19 atoms in the conventional cell
Cell: a = 5.106 Å, b = 6.721 Å, c = 7.685 Å, α = 85.03 °, β = 86.15 °, γ = 85.47 °
Mg ×1 at 0.6334 0.0438 0.4673; neighbours 4 O at 1.96–2.12 Å
Mn ×1 at 0.4981 0.5076 0.5057; neighbours 6 O at 1.88–2.34 Å
Mn ×1 at 0.9899 0.9952 0.9967; neighbours 6 O at 1.91–2.26 Å
Se ×1 at 0.4774 0.8000 0.1770; neighbours 3 O at 1.68 Å
Se ×1 at 0.0352 0.2950 0.3253; neighbours 3 O at 1.69–1.76 Å
Se ×1 at 0.9721 0.7031 0.6801; neighbours 3 O at 1.67–1.73 Å
Se ×1 at 0.5024 0.1964 0.8275; neighbours 3 O at 1.68 Å
O ×1 at 0.4239 0.4359 0.7494; neighbours 1 Se at 1.70 Å, 1 Mn at 1.91 Å
O ×1 at 0.0444 0.9305 0.7240; neighbours 1 Se at 1.67 Å, 1 Mn at 2.17 Å
O ×1 at 0.5633 0.5631 0.2585; neighbours 1 Se at 1.69 Å, 1 Mn at 1.92 Å
O ×1 at 0.9244 0.0754 0.2771; neighbours 1 Se at 1.70 Å, 1 Mg at 2.02 Å, 1 Mn at 2.26 Å
O ×1 at 0.7701 0.2306 0.9344; neighbours 1 Se at 1.68 Å, 1 Mn at 1.91 Å
O ×1 at 0.6926 0.7671 0.5671; neighbours 1 Se at 1.73 Å, 1 Mg at 1.96 Å, 1 Mn at 2.17 Å
O ×1 at 0.8046 0.3123 0.5047; neighbours 1 Se at 1.76 Å, 1 Mn at 1.96 Å, 1 Mg at 2.12 Å
O ×1 at 0.6989 0.8273 0.0038; neighbours 1 Se at 1.69 Å, 1 Mn at 1.93 Å
O ×1 at 0.1781 0.6659 0.4953; neighbours 1 Se at 1.73 Å, 1 Mn at 1.88 Å
O ×1 at 0.2767 0.1662 0.9982; neighbours 1 Se at 1.70 Å, 1 Mn at 1.93 Å
O ×1 at 0.3085 0.2219 0.4325; neighbours 1 Se at 1.69 Å, 1 Mg at 1.99 Å, 1 Mn at 2.34 Å
O ×1 at 0.2059 0.7629 0.0754; neighbours 1 Se at 1.68 Å, 1 Mn at 1.92 Å
Volume 261.4 Å³ per formula unit, formation energy -2612 kJ/mol

### MgMn4Si8O22
Space group P1 (No. 1), 35 atoms in the conventional cell
Cell: a = 7.024 Å, b = 7.610 Å, c = 8.597 Å, α = 93.92 °, β = 107.38 °, γ = 109.69 °
Mg ×1 at 0.9961 0.0021 0.9937; neighbours 6 O at 2.09–2.19 Å
Mn ×1 at 0.1902 0.3498 0.6355; neighbours 5 O at 1.98–2.41 Å
Mn ×1 at 0.6676 0.3209 0.6244; neighbours 6 O at 1.99–2.61 Å
Mn ×1 at 0.3610 0.6196 0.3975; neighbours 5 O at 1.81–2.59 Å
Mn ×1 at 0.8508 0.6129 0.3848; neighbours 6 O at 1.87–2.56 Å
Si ×1 at 0.7618 0.6080 0.9703; neighbours 4 O at 1.56–1.71 Å
Si ×1 at 0.0571 0.7581 0.7790; neighbours 4 O at 1.59–1.68 Å
Si ×1 at 0.4897 0.8057 0.7723; neighbours 4 O at 1.60–1.64 Å
Si ×1 at 0.2046 0.0154 0.3837; neighbours 4 O at 1.58–1.68 Å
Si ×1 at 0.7781 0.9708 0.6000; neighbours 4 O at 1.59–1.67 Å
Si ×1 at 0.5015 0.2076 0.2220; neighbours 4 O at 1.60–1.64 Å
Si ×1 at 0.9350 0.2392 0.2140; neighbours 4 O at 1.59–1.66 Å
Si ×1 at 0.2194 0.4039 0.0309; neighbours 4 O at 1.55–1.69 Å
O ×1 at 0.1998 0.4550 0.8564; neighbours 1 Si at 1.55 Å, 1 Mn at 1.98 Å
O ×1 at 0.6774 0.7904 0.9322; neighbours 2 Si at 1.64–1.70 Å, 1 Mg at 2.15 Å
O ×1 at 0.6357 0.4297 0.8282; neighbours 1 Si at 1.56 Å, 1 Mn at 1.99 Å
O ×1 at 0.0059 0.7294 0.9535; neighbours 2 Si at 1.66–1.71 Å, 1 Mg at 2.11 Å
O ×1 at 0.3132 0.8532 0.8295; neighbours 2 Si at 1.60 Å
O ×1 at 0.6169 0.9862 0.7013; neighbours 2 Si at 1.63 Å, 1 Mn at 2.61 Å
O ×1 at 0.3935 0.6251 0.6247; neighbours 1 Si at 1.61 Å, 2 Mn at 1.89–2.13 Å
O ×1 at 0.3192 0.1860 0.5378; neighbours 1 Si at 1.58 Å, 2 Mn at 2.04–2.17 Å
O ×1 at 0.8588 0.1745 0.5534; neighbours 1 Si at 1.59 Å, 2 Mn at 2.12–2.20 Å
O ×1 at 0.9774 0.9416 0.7470; neighbours 2 Si at 1.67 Å, 1 Mg at 2.09 Å
O ×1 at 0.9264 0.5919 0.6206; neighbours 1 Si at 1.59 Å, 2 Mn at 1.97–2.25 Å
O ×1 at 0.0797 0.4190 0.3610; neighbours 1 Si at 1.60 Å, 3 Mn at 1.97–2.56 Å
O ×1 at 0.0079 0.0541 0.2413; neighbours 2 Si at 1.66 Å, 1 Mg at 2.11 Å
O ×1 at 0.1211 0.8067 0.4240; neighbours 1 Si at 1.60 Å, 2 Mn at 1.89–2.59 Å
O ×1 at 0.6608 0.7850 0.4543; neighbours 1 Si at 1.61 Å, 2 Mn at 1.94–2.32 Å
O ×1 at 0.6041 0.3921 0.3679; neighbours 1 Si at 1.61 Å, 2 Mn at 1.92–2.26 Å
O ×1 at 0.3732 0.0222 0.2854; neighbours 2 Si at 1.62 Å
O ×1 at 0.6807 0.1624 0.1670; neighbours 2 Si at 1.59 Å
O ×1 at 0.9761 0.2688 0.0368; neighbours 2 Si at 1.65–1.69 Å, 1 Mg at 2.10 Å
O ×1 at 0.3326 0.5791 0.1809; neighbours 1 Si at 1.58 Å, 1 Mn at 1.81 Å
O ×1 at 0.3147 0.2278 0.0637; neighbours 2 Si at 1.64–1.69 Å, 1 Mg at 2.19 Å
O ×1 at 0.7821 0.5809 0.1549; neighbours 1 Si at 1.58 Å, 1 Mn at 1.87 Å
Volume 405.5 Å³ per formula unit, formation energy -9489 kJ/mol

### Mg3Mn2Si3O12
Space group I4_1/acd (No. 142), 160 atoms in the conventional cell, origin choice 2
Cell: a = 11.391 Å, c = 12.061 Å
Mg ×16 at 0.3771 0.0000 0.2500; neighbours 8 O at 2.16–2.45 Å
Mg ×8 at 0.0000 0.7500 0.8750; neighbours 8 O at 2.24–2.34 Å
Mn ×16 at 0.0000 0.0000 0.5000; neighbours 6 O at 1.91–2.12 Å
Si ×8 at 0.0000 0.2500 0.3750; neighbours 4 O at 1.63 Å
Si ×16 at 0.8772 0.5000 0.2500; neighbours 4 O at 1.63–1.65 Å
O ×32 at 0.5966 0.6971 0.2885; neighbours 1 Si at 1.63 Å, 1 Mn at 1.91 Å, 2 Mg at 2.31–2.34 Å
O ×32 at 0.3106 0.7183 0.0866; neighbours 1 Si at 1.63 Å, 1 Mn at 2.12 Å, 2 Mg at 2.16–2.24 Å
O ×32 at 0.2183 0.9065 0.1983; neighbours 1 Si at 1.65 Å, 1 Mn at 1.92 Å, 2 Mg at 2.19–2.45 Å
Volume 195.6 Å³ per formula unit, formation energy -5506 kJ/mol